## Crystal structure (computed, ±3 kJ/mol per atom)

### Li8Mn6Fe3O18
Space group Cc (No. 9), 140 atoms in the conventional cell
Cell: a = 8.745 Å, b = 15.582 Å, c = 10.098 Å, β = 91.26 °
Li ×4 at 0.4302 0.8208 0.7742; neighbours 4 O at 1.91–2.07 Å
Li ×4 at 0.2593 0.6592 0.7797; neighbours 4 O at 1.83–2.01 Å
Li ×4 at 0.5766 0.9960 0.7752; neighbours 4 O at 1.87–2.05 Å
Li ×4 at 0.2513 0.6760 0.2834; neighbours 4 O at 1.85–2.04 Å
Li ×4 at 0.2759 0.8551 0.2304; neighbours 4 O at 1.96–2.17 Å
Li ×4 at 0.2379 0.9777 0.7770; neighbours 4 O at 1.88–2.06 Å
Li ×4 at 0.0861 0.8172 0.7778; neighbours 4 O at 1.87–2.14 Å
Li ×4 at 0.9142 0.9959 0.7872; neighbours 4 O at 1.84–2.12 Å
Mn ×4 at 0.7500 0.9324 0.0029; neighbours 6 O at 1.88–2.26 Å
Mn ×4 at 0.5893 0.8990 0.4926; neighbours 6 O at 1.91–2.22 Å
Mn ×4 at 0.2628 0.7648 0.9976; neighbours 6 O at 1.88–1.95 Å
Mn ×4 at 0.0921 0.7388 0.5005; neighbours 6 O at 1.90–2.28 Å
Mn ×4 at 0.2534 0.9079 0.4972; neighbours 6 O at 1.90–2.25 Å
Mn ×4 at 0.0849 0.9274 0.0109; neighbours 6 O at 1.89–2.27 Å
Fe ×4 at 0.4196 0.7377 0.5035; neighbours 6 O at 1.95–2.12 Å
Fe ×4 at 0.4212 0.9304 0.9978; neighbours 6 O at 1.97–2.06 Å
Fe ×4 at 0.9225 0.9028 0.5115; neighbours 6 O at 1.94–2.16 Å
O ×4 at 0.5999 0.7873 0.3947; neighbours 2 Mn at 1.92–2.00 Å, 2 Li at 2.01 Å, 1 Fe at 2.09 Å
O ×4 at 0.7478 0.9453 0.3835; neighbours 2 Mn at 1.93–2.26 Å, 3 Li at 1.94–2.05 Å, 1 Fe at 2.09 Å
O ×4 at 0.4195 0.6203 0.3967; neighbours 2 Mn at 1.97–2.02 Å, 3 Li at 2.04–2.14 Å, 1 Fe at 2.12 Å
O ×4 at 0.5937 0.8860 0.8822; neighbours 2 Mn at 1.95–2.28 Å, 3 Li at 1.97–2.05 Å, 1 Fe at 2.05 Å
O ×4 at 0.4208 0.7139 0.8956; neighbours 2 Mn at 1.91–1.96 Å, 2 Li at 2.00–2.07 Å, 1 Fe at 2.16 Å
O ×4 at 0.5893 0.9923 0.0911; neighbours 1 Li at 1.87 Å, 2 Mn at 1.92–1.96 Å, 1 Fe at 1.98 Å
O ×4 at 0.2676 0.6653 0.1022; neighbours 1 Li at 1.85 Å, 2 Mn at 1.88–2.14 Å, 1 Fe at 1.96 Å
O ×4 at 0.4259 0.8166 0.0956; neighbours 2 Mn at 1.90–1.96 Å, 1 Li at 2.00 Å, 1 Fe at 2.03 Å
O ×4 at 0.2527 0.6885 0.6037; neighbours 1 Li at 1.83 Å, 2 Mn at 1.90–2.14 Å, 1 Fe at 1.95 Å
O ×4 at 0.4258 0.8525 0.5919; neighbours 1 Li at 1.91 Å, 2 Mn at 1.91–1.97 Å, 1 Fe at 2.00 Å
O ×4 at 0.3976 0.9622 0.3832; neighbours 2 Mn at 1.92–2.22 Å, 2 Li at 1.98–2.03 Å, 1 Fe at 2.04 Å
O ×4 at 0.2504 0.7825 0.3874; neighbours 2 Mn at 1.94–2.25 Å, 2 Li at 1.96 Å, 1 Fe at 1.99 Å
O ×4 at 0.2623 0.8650 0.8822; neighbours 2 Mn at 1.95–2.27 Å, 3 Li at 1.97–2.06 Å, 1 Fe at 2.06 Å
O ×4 at 0.1046 0.8174 0.0972; neighbours 2 Mn at 1.91–1.93 Å, 1 Fe at 2.05 Å, 1 Li at 2.08 Å
O ×4 at 0.2537 0.9702 0.1102; neighbours 2 Li at 1.88–2.17 Å, 2 Mn at 1.89–2.22 Å, 1 Fe at 1.97 Å
O ×4 at 0.1017 0.8589 0.6052; neighbours 1 Li at 1.87 Å, 2 Mn at 1.90–2.15 Å, 1 Fe at 1.94 Å
O ×4 at 0.0863 0.9676 0.4013; neighbours 2 Li at 1.96–2.03 Å, 2 Mn at 1.97 Å, 1 Fe at 2.09 Å
O ×4 at 0.9014 0.9881 0.1069; neighbours 1 Li at 1.84 Å, 2 Mn at 1.88–2.12 Å, 1 Fe at 1.96 Å
Volume 343.9 Å³ per formula unit, formation energy -6888 kJ/mol